## Crystal structures of Li4NiSi2O7 (calculated, ±9 kJ/mol)

A) P1, 137.2 Å³ per formula unit, energy above the lowest 12.3 kJ/mol; a = 4.430 Å, b = 5.189 Å, c = 6.685 Å, α = 98.8 °, β = 91.3 °, γ = 114.8 °
   Li: 4 O at 1.88–2.13 Å
   Si: 4 O at 1.60–1.70 Å
   Ni: 4 O at 1.95–1.97 Å
   O: 1 to 2 Si at 1.60–1.70 Å, 2 to 3 Li at 1.88–2.13 Å, 0 to 1 Ni at 1.95–1.97 Å
B) C2, 137.2 Å³ per formula unit, energy above the lowest 12.3 kJ/mol; a = 9.425 Å, b = 4.430 Å, c = 13.362 Å, β = 100.3 °
   Li: 4 O at 1.88–2.13 Å
   Si: 4 O at 1.60–1.70 Å
   Ni: 4 O at 1.95–1.97 Å
   O: 1 to 2 Si at 1.60–1.70 Å, 2 to 3 Li at 1.88–2.13 Å, 0 to 1 Ni at 1.95–1.97 Å
C) C2, 137.4 Å³ per formula unit, energy above the lowest 13.2 kJ/mol; a = 14.916 Å, b = 4.432 Å, c = 17.683 Å, β = 109.9 °
   Li: 4 O at 1.87–2.16 Å
   Si: 4 O at 1.60–1.70 Å
   Ni: 4 O at 1.94–1.97 Å
   O: 1 to 2 Si at 1.60–1.70 Å, 2 to 3 Li at 1.87–2.16 Å, 0 to 1 Ni at 1.94–1.97 Å
D) Cc, 138.5 Å³ per formula unit, energy above the lowest 0.0 kJ/mol; a = 13.085 Å, b = 5.395 Å, c = 7.885 Å, β = 95.7 °
   Li: 4 O at 1.88–2.14 Å
   Si: 4 O at 1.60–1.71 Å
   Ni: 4 O at 1.94–1.97 Å
   O: 1 to 2 Si at 1.60–1.71 Å, 2 to 3 Li at 1.88–2.14 Å, 0 to 1 Ni at 1.94–1.97 Å

* * *

## RNi2Si2 in I4/mmm (No. 139): R = La, Ce, Pr, Nd, Sm, Eu, Gd, Tb, Dy, Ho, Er, Tm, Yb and Lu (±0.05 eV/atom)

{"compound": "LaNi2Si2", "a (Å)": "4.089", "c (Å)": "9.709", "volume per formula unit (Å³)": "81.2", "R–Si distance (Å)": "3.16", "formation energy from the elements (eV/atom)": "-0.786"}
{"compound": "CeNi2Si2", "a (Å)": "4.029", "c (Å)": "9.538", "volume per formula unit (Å³)": "77.4", "R–Si distance (Å)": "3.10", "formation energy from the elements (eV/atom)": "-0.852"}
{"compound": "PrNi2Si2", "a (Å)": "4.032", "c (Å)": "9.615", "volume per formula unit (Å³)": "78.2", "R–Si distance (Å)": "3.11", "formation energy from the elements (eV/atom)": "-0.825"}
{"compound": "NdNi2Si2", "a (Å)": "4.016", "c (Å)": "9.608", "volume per formula unit (Å³)": "77.5", "R–Si distance (Å)": "3.10", "formation energy from the elements (eV/atom)": "-0.829"}
{"compound": "SmNi2Si2", "a (Å)": "3.985", "c (Å)": "9.585", "volume per formula unit (Å³)": "76.1", "R–Si distance (Å)": "3.07", "formation energy from the elements (eV/atom)": "-0.840"}
{"compound": "EuNi2Si2", "a (Å)": "3.992", "c (Å)": "9.616", "volume per formula unit (Å³)": "76.6", "R–Si distance (Å)": "3.08", "formation energy from the elements (eV/atom)": "-0.639"}
{"compound": "GdNi2Si2", "a (Å)": "3.966", "c (Å)": "9.556", "volume per formula unit (Å³)": "75.2", "R–Si distance (Å)": "3.06", "formation energy from the elements (eV/atom)": "-0.845"}
{"compound": "TbNi2Si2", "a (Å)": "3.946", "c (Å)": "9.545", "volume per formula unit (Å³)": "74.3", "R–Si distance (Å)": "3.04", "formation energy from the elements (eV/atom)": "-0.855"}
{"compound": "DyNi2Si2", "a (Å)": "3.937", "c (Å)": "9.530", "volume per formula unit (Å³)": "73.8", "R–Si distance (Å)": "3.03", "formation energy from the elements (eV/atom)": "-0.858"}
{"compound": "HoNi2Si2", "a (Å)": "3.926", "c (Å)": "9.526", "volume per formula unit (Å³)": "73.4", "R–Si distance (Å)": "3.02", "formation energy from the elements (eV/atom)": "-0.856"}
{"compound": "ErNi2Si2", "a (Å)": "3.913", "c (Å)": "9.526", "volume per formula unit (Å³)": "72.9", "R–Si distance (Å)": "3.01", "formation energy from the elements (eV/atom)": "-0.854"}
{"compound": "TmNi2Si2", "a (Å)": "3.904", "c (Å)": "9.521", "volume per formula unit (Å³)": "72.6", "R–Si distance (Å)": "3.01", "formation energy from the elements (eV/atom)": "-0.844"}
{"compound": "YbNi2Si2", "a (Å)": "3.909", "c (Å)": "9.548", "volume per formula unit (Å³)": "72.9", "R–Si distance (Å)": "3.01", "formation energy from the elements (eV/atom)": "-0.708"}
{"compound": "LuNi2Si2", "a (Å)": "3.888", "c (Å)": "9.508", "volume per formula unit (Å³)": "71.8", "R–Si distance (Å)": "2.99", "formation energy from the elements (eV/atom)": "-0.833"}

* * *

## Crystal structures of NiSi (±0.3 kcal/mol)

1) Pnma, 24.0 Å³ per formula unit, relative energy 0.0 kcal/mol
   Si: 6 Ni at 2.28–2.39 Å, 2 Si at 2.65 Å
   Ni: 6 Si at 2.28–2.39 Å, 4 Ni at 2.68 Å
2) P4/nmm, 23.0 Å³ per formula unit, relative energy 2.0 kcal/mol
   Si: 6 Ni at 2.33–2.39 Å, 4 Si at 2.66 Å
   Ni: 6 Si at 2.33–2.39 Å, 4 Ni at 2.66 Å
3) P2_13, 22.6 Å³ per formula unit, relative energy 4.6 kcal/mol
   Si: 7 Ni at 2.34–2.44 Å
   Ni: 7 Si at 2.34–2.44 Å, 6 Ni at 2.76 Å

* * *

## Crystal structures of Mg14NiVO16 (±20 kJ/mol)

A) P4/mmm, 294.8 Å³ per formula unit, energy above the lowest 0.0 kJ/mol; a = 8.383 Å, c = 4.195 Å
   Mg: 6 O at 2.06–2.11 Å
   V: 6 O at 2.10–2.13 Å
   Ni: 6 O at 2.10 Å
   O: 4 to 6 Mg at 2.06–2.11 Å, 0 to 2 Ni at 2.10 Å, 0 to 2 V at 2.10–2.13 Å

B) Pmmm, 294.8 Å³ per formula unit, energy above the lowest 2.1 kJ/mol; a = 4.195 Å, b = 8.382 Å, c = 8.384 Å
   Mg: 6 O at 2.06–2.12 Å
   V: 6 O at 2.10–2.13 Å
   Ni: 6 O at 2.07–2.11 Å
   O: 4 to 6 Mg at 2.06–2.12 Å, 0 to 2 Ni at 2.07–2.11 Å, 0 to 2 V at 2.10–2.13 Å

* * *

## Relaxed crystal structures (±5 kJ/mol per atom)

NiV2P2O10
Space group P2_1/c (No. 14), 30 atoms in the conventional cell
Cell: a = 6.851 Å, b = 7.844 Å, c = 8.197 Å, β = 113.42 °
V ×4; neighbours 6 O at 1.57–2.52 Å
Ni ×2; neighbours 6 O at 2.00–2.17 Å
P ×4; neighbours 4 O at 1.49–1.60 Å
O ×4; neighbours 1 P at 1.59 Å, 1 Ni at 2.00 Å, 1 V at 2.06 Å
O ×4; neighbours 1 P at 1.49 Å, 1 V at 1.93 Å
O ×4; neighbours 1 V at 1.57 Å
O ×4; neighbours 1 P at 1.51 Å, 1 Ni at 2.16 Å, 1 V at 2.52 Å
O ×4; neighbours 1 P at 1.60 Å, 2 V at 2.11–2.37 Å, 1 Ni at 2.17 Å
Volume 202.1 Å³ per formula unit, formation energy -2993 kJ/mol

---

FeRh3
Space group P6_3/mmc (No. 194), 8 atoms in the conventional cell
Cell: a = 5.349 Å, c = 4.301 Å
Fe ×2; neighbours 12 Rh at 2.64–2.67 Å
Rh ×6; neighbours 4 Fe at 2.64–2.67 Å, 8 Rh at 2.65–2.69 Å
Volume 53.3 Å³ per formula unit, formation energy -17 kJ/mol

---

Ba2LuIrO6
Space group Fm-3m (No. 225), 40 atoms in the conventional cell
Cell: a = 8.255 Å
Ba ×8; neighbours 12 O at 2.92 Å
Lu ×4; neighbours 6 O at 2.17 Å
Ir ×4; neighbours 6 O at 1.96 Å
O ×24; neighbours 1 Ir at 1.96 Å, 1 Lu at 2.17 Å, 4 Ba at 2.92 Å
Volume 140.6 Å³ per formula unit, formation energy -2569 kJ/mol

---

Rh3Te8
Space group R-3 (No. 148), 33 atoms in the conventional cell
Cell: a = 9.102 Å, c = 10.977 Å
Te ×6; neighbours 3 Rh at 2.66 Å, 1 Te at 2.85 Å
Te ×18; neighbours 2 Rh at 2.65 Å, 1 Te at 2.82 Å
Rh ×9; neighbours 6 Te at 2.65 Å
Volume 262.5 Å³ per formula unit, formation energy -449 kJ/mol

* * *

## Relaxed crystal structures (±1.2 kcal/mol per atom)

Li5Ni2V5O12
Space group P1 (No. 1), 24 atoms in the conventional cell
Cell: a = 5.048 Å, b = 5.060 Å, c = 9.662 Å, α = 95.35 °, β = 94.98 °, γ = 119.88 °
Li ×1 at 0.1607 0.3363 0.2621; neighbours 6 O at 2.02–2.22 Å
Li ×1 at 0.3167 0.1521 0.7368; neighbours 6 O at 1.98–2.24 Å
Li ×1 at 0.6645 0.8415 0.7387; neighbours 6 O at 2.01–2.24 Å
Li ×1 at 0.8460 0.6845 0.2632; neighbours 6 O at 1.99–2.24 Å
Li ×1 at 0.9177 0.0788 0.5000; neighbours 6 O at 2.06–2.15 Å
V ×1 at 0.4254 0.5746 1.0000; neighbours 6 O at 2.01–2.05 Å
V ×1 at 0.5750 0.4255 0.5007; neighbours 6 O at 1.97–2.09 Å
V ×1 at 0.0847 0.9159 0.9998; neighbours 6 O at 1.99–2.04 Å
V ×1 at 0.9955 0.4854 0.7410; neighbours 6 O at 1.92–2.11 Å
V ×1 at 0.5128 0.0034 0.2590; neighbours 6 O at 1.93–2.11 Å
Ni ×1 at 0.2455 0.7554 0.4998; neighbours 6 O at 2.04–2.13 Å
Ni ×1 at 0.7550 0.2452 0.0000; neighbours 6 O at 2.03–2.12 Å
O ×1 at 0.9430 0.7703 0.6229; neighbours 2 V at 1.97–2.02 Å, 3 Li at 2.01–2.09 Å, 1 Ni at 2.04 Å
O ×1 at 0.2281 0.0578 0.3784; neighbours 2 V at 1.98–2.02 Å, 3 Li at 2.02–2.08 Å, 1 Ni at 2.04 Å
O ×1 at 0.1481 0.6395 0.1201; neighbours 3 V at 2.02–2.08 Å, 1 Ni at 2.12 Å, 2 Li at 2.17–2.22 Å
O ×1 at 0.3616 0.8508 0.8795; neighbours 3 V at 2.02–2.08 Å, 1 Ni at 2.12 Å, 2 Li at 2.15–2.23 Å
O ×1 at 0.2857 0.4654 0.6240; neighbours 2 V at 1.96–2.04 Å, 3 Li at 2.03–2.07 Å, 1 Ni at 2.05 Å
O ×1 at 0.5336 0.7191 0.3734; neighbours 2 V at 1.93–2.09 Å, 3 Li at 2.02–2.06 Å, 1 Ni at 2.04 Å
O ×1 at 0.4553 0.2739 0.1196; neighbours 3 V at 1.99–2.11 Å, 1 Ni at 2.03 Å, 2 Li at 2.22–2.24 Å
O ×1 at 0.7264 0.5435 0.8803; neighbours 3 V at 2.00–2.09 Å, 1 Ni at 2.04 Å, 2 Li at 2.24 Å
O ×1 at 0.6296 0.1481 0.6273; neighbours 2 V at 1.92–2.05 Å, 3 Li at 1.98–2.12 Å, 1 Ni at 2.12 Å
O ×1 at 0.8474 0.3729 0.3740; neighbours 2 V at 1.93–2.01 Å, 3 Li at 1.99–2.15 Å, 1 Ni at 2.13 Å
O ×1 at 0.7889 0.9484 0.1199; neighbours 3 V at 2.01–2.11 Å, 1 Ni at 2.04 Å, 2 Li at 2.11–2.15 Å
O ×1 at 0.0529 0.2116 0.8794; neighbours 3 V at 2.01–2.11 Å, 1 Ni at 2.04 Å, 2 Li at 2.10–2.15 Å
Volume 210.5 Å³ per formula unit, formation energy −1261 kcal/mol

---

C6H
Space group P-1 (No. 2), 14 atoms in the conventional cell
Cell: a = 2.453 Å, b = 3.544 Å, c = 13.891 Å, α = 92.97 °, β = 95.06 °, γ = 90.12 °
H ×2 at 0.2305 0.2617 0.9574; neighbours 1 C at 1.08 Å
C ×2 at 0.6700 0.0677 0.8371; neighbours 3 C at 1.40–1.43 Å
C ×2 at 0.4758 0.4176 0.4520; neighbours 3 C at 1.42 Å
C ×2 at 0.0968 0.8274 0.6920; neighbours 3 C at 1.41 Å
C ×2 at 0.1934 0.1432 0.8835; neighbours 1 H at 1.08 Å, 2 C at 1.40 Å
C ×2 at 0.0482 0.6641 0.5957; neighbours 3 C at 1.42 Å
C ×2 at 0.6208 0.9073 0.7397; neighbours 3 C at 1.41–1.43 Å
Volume 60.1 Å³ per formula unit, formation energy 6 kcal/mol

---

ZnH6C2N2Cl4
Space group P2_1/c (No. 14), 60 atoms in the conventional cell
Cell: a = 7.142 Å, b = 13.755 Å, c = 11.474 Å, β = 112.78 °
Zn ×4 at 0.6795 0.6063 0.7047; neighbours 1 N at 2.00 Å, 3 Cl at 2.16–2.35 Å
H ×4 at 0.3893 0.0900 0.3386; neighbours 1 C at 1.08 Å
H ×4 at 0.7893 0.3828 0.6887; neighbours 1 Cl at 1.30 Å
H ×4 at 0.0118 0.7887 0.0778; neighbours 1 C at 1.09 Å
H ×4 at 0.7689 0.7318 0.4551; neighbours 1 C at 1.09 Å
H ×4 at 0.9936 0.7607 0.9231; neighbours 1 C at 1.09 Å
H ×4 at 0.9085 0.8751 0.9551; neighbours 1 C at 1.09 Å
C ×4 at 0.6339 0.8324 0.6671; neighbours 1 H at 1.08 Å, 1 N at 1.15 Å
C ×4 at 0.9202 0.7979 0.9777; neighbours 4 H at 1.09 Å
N ×4 at 0.8601 0.0911 0.4769
N ×4 at 0.6584 0.7500 0.6746; neighbours 1 C at 1.15 Å, 1 Zn at 2.00 Å
Cl ×4 at 0.5256 0.5775 0.8487; neighbours 1 Zn at 2.35 Å
Cl ×4 at 0.6979 0.2999 0.6778; neighbours 1 H at 1.30 Å
Cl ×4 at 0.3569 0.5433 0.6039; neighbours 1 Zn at 2.31 Å
Cl ×4 at 0.9452 0.5253 0.7167; neighbours 1 Zn at 2.16 Å
Volume 259.8 Å³ per formula unit, formation energy 1 kcal/mol

---

Sr8Mg3FeMo4O24
Space group I4/m (No. 87), 80 atoms in the conventional cell
Cell: a = 7.818 Å, c = 15.862 Å
Sr ×16 at 0.2495 0.7507 0.3745; neighbours 12 O at 2.60–3.00 Å
Mg ×4 at 0.0000 0.5000 0.2500; neighbours 6 O at 2.04 Å
Mg ×2 at 0.0000 0.0000 0.5000; neighbours 6 O at 2.05 Å
Fe ×2 at 0.5000 0.5000 0.5000; neighbours 6 O at 2.03 Å
Mo ×4 at 0.5000 0.0000 0.5000; neighbours 6 O at 1.90 Å
Mo ×4 at 0.0000 0.0000 0.7500; neighbours 6 O at 1.90–1.92 Å
O ×16 at 0.5343 0.2589 0.7499; neighbours 1 Mo at 1.90 Å, 1 Mg at 2.04 Å, 4 Sr at 2.60–2.98 Å
O ×4 at 0.5000 0.5000 0.6290; neighbours 1 Mo at 1.92 Å, 1 Fe at 2.05 Å, 4 Sr at 2.77 Å
O ×8 at 0.2592 0.9646 0.5000; neighbours 1 Mo at 1.90 Å, 1 Mg at 2.05 Å, 4 Sr at 2.60–2.99 Å
O ×8 at 0.5361 0.7573 0.5000; neighbours 1 Mo at 1.92 Å, 1 Fe at 2.03 Å, 4 Sr at 2.60–3.00 Å
O ×8 at 0.5000 0.0000 0.3793; neighbours 1 Mo at 1.91 Å, 1 Mg at 2.05 Å, 4 Sr at 2.76 Å
O ×4 at 0.0000 0.0000 0.6294; neighbours 1 Mo at 1.91 Å, 1 Mg at 2.05 Å, 4 Sr at 2.76 Å
Volume 484.8 Å³ per formula unit, formation energy −2611 kcal/mol

* * *

## Crystal structures of MgNiMnV4O12 (±7 meV/atom)

1) C2, 236.1 Å³ per formula unit, relative energy 0 meV/atom; a = 10.533 Å, b = 8.483 Å, c = 5.658 Å, β = 110.9 °
   Mg: 4 O at 2.00 Å
   Mn: 6 O at 2.10–2.17 Å
   V: 4 to 5 O at 1.63–2.10 Å
   Ni: 6 O at 2.01–2.04 Å
   O: 1 to 2 V at 1.63–2.10 Å, 0 to 1 Ni at 2.01–2.04 Å, 0 to 1 Mn at 2.10–2.17 Å, 0 to 1 Mg at 2.00 Å

2) P1, 257.4 Å³ per formula unit, relative energy 91 meV/atom; a = 5.492 Å, b = 6.994 Å, c = 7.121 Å, α = 80.1 °, β = 78.1 °, γ = 75.8 °
   Mg: 5 O at 1.95–2.13 Å
   Mn: 6 O at 2.04–2.22 Å
   V: 4 to 5 O at 1.67–2.14 Å
   Ni: 6 O at 1.97–2.24 Å
   O: 1 to 2 V at 1.67–2.14 Å, 0 to 1 Ni at 1.97–2.24 Å, 0 to 1 Mn at 2.04–2.22 Å, 0 to 1 Mg at 1.95–2.13 Å

3) P1, 236.4 Å³ per formula unit, relative energy 15 meV/atom; a = 5.549 Å, b = 6.814 Å, c = 6.979 Å, α = 78.4 °, β = 73.3 °, γ = 70.3 °
   Mg: 6 O at 2.02–2.44 Å
   Mn: 6 O at 2.04–2.20 Å
   V: 4 to 5 O at 1.65–2.11 Å
   Ni: 6 O at 1.96–2.14 Å
   O: 1 to 2 V at 1.65–2.11 Å, 0 to 1 Mg at 2.02–2.44 Å, 0 to 1 Ni at 1.96–2.14 Å, 0 to 1 Mn at 2.04–2.20 Å

* * *

## Crystal structures of VNi3

A) I4/mmm, 44.4 Å³ per formula unit, relative energy 0 meV/atom; a = 3.514 Å, c = 7.182 Å
   V (0.500, 0.500, 0.500): 12 Ni at 2.49–2.51 Å, 4 V at 3.51 Å
   Ni (0.500, 0.000, 0.750): 8 Ni at 2.49–2.51 Å, 4 V at 2.51 Å
   Ni (0.000, 0.000, 0.500): 4 V at 2.49 Å, 8 Ni at 2.51 Å

B) R-3m, 45.1 Å³ per formula unit, relative energy 220 meV/atom; a = 2.519 Å, c = 24.637 Å
   V (0.333, 0.667, 0.667): 6 V at 2.52 Å, 6 Ni at 2.54 Å
   Ni (0.333, 0.667, 0.916): 9 Ni at 2.49–2.52 Å, 3 V at 2.54 Å
   Ni (0.667, 0.333, 0.833): 12 Ni at 2.49–2.52 Å

C) P4/mmm, 44.8 Å³ per formula unit, relative energy 141 meV/atom; a = 2.503 Å, c = 7.157 Å
   V (0.000, 0.000, 0.000): 8 V at 2.50–3.54 Å, 8 Ni at 2.55 Å
   Ni (0.500, 0.500, 0.744): 8 Ni at 2.49–2.50 Å, 4 V at 2.55 Å
   Ni (0.000, 0.000, 0.500): 12 Ni at 2.49–2.50 Å